## Mixtures of solids and their lowest-energy products at 0 K (calculated, machine-learned potential)

3 SnO2 + 4 Sc -> 3 Sn + 2 Sc2O3   -504 ± 6 kcal/mol
Ho2O3 + Rh: no products of lower energy found
Cr2S3 + P2S5 -> 2 CrPS4   -22 ± 6 kcal/mol
FeS + 2 Cs -> Fe + Cs2S   -65 ± 3 kcal/mol
Bi2S3 + K2S -> 2 KBiS2   -29 ± 4 kcal/mol
NdI3 + Hf: no products of lower energy found
SnI2 + 2 Rb -> Sn + 2 RbI   -124 ± 2 kcal/mol
3 PaBr5 + 5 Ac -> 3 Pa + 5 AcBr3   -458 ± 10 kcal/mol
Gd2Te3 + Ga: no products of lower energy found
HF + BeF2: no products of lower energy found

* * *

GeS + Sr -> Ge + SrS
Formation energies (kcal/mol): GeS -14; Sr 0; Ge 0; SrS -115.
ΔE = 1×(0) + 1×(-115) − 1×(-14) − 1×(0) = -101 ± 2 kcal/mol

4 SbF5 + 5 Zr -> 4 Sb + 5 ZrF4
Formation energies (kcal/mol): SbF5 -322.0; Zr 0.0; Sb 0.0; ZrF4 -458.6.
ΔE = 4×(0.0) + 5×(-458.6) − 4×(-322.0) − 5×(0.0) ≈ -1005 ± 13 kcal/mol

3 NbI5 + 5 Dy -> 3 Nb + 5 DyI3
Formation energies (kcal/mol): NbI5 -66.2; Dy 0.0; Nb 0.0; DyI3 -139.5.
ΔE = 3×(0.0) + 5×(-139.5) − 3×(-66.2) − 5×(0.0) ≈ -499 ± 10 kcal/mol

SnO2 + Np -> Sn + NpO2
Formation energies (kcal/mol): SnO2 -138; Np 0; Sn 0; NpO2 -254.
ΔE = 1×(0) + 1×(-254) − 1×(-138) − 1×(0) = -116 ± 1.8 kcal/mol

Nd2O3 + Ho2O3: no products of lower energy found

BeI2 + PrI3: no products of lower energy found